Crystal structure (computed, from a machine-learned potential, ±3 kJ/mol per atom)

### Ca3Ru4O14
Space group R-3m (No. 166), 63 atoms in the conventional cell
Cell: a = 7.198 Å, c = 17.307 Å
Ca ×9 at 0.1667 0.8333 0.3333
Ru ×3 at 0.3333 0.6667 0.6667
Ru ×9 at 0.8333 0.1667 0.1667
O ×18 at 0.2090 0.7910 0.4772
O ×18 at 0.7984 0.2016 0.2750
O ×6 at 0.0000 0.0000 0.6233
Volume 258.9 Å³ per formula unit, formation energy -2916 kJ/mol